## Crystal structures (calculated, from a machine-learned potential, ±0.7 kcal/mol per atom)

### Re3Te4Br3
Space group P-1 (No. 2), 40 atoms in the conventional cell
Cell: a = 9.143 Å, b = 9.296 Å, c = 13.273 Å, α = 85.11 °, β = 83.14 °, γ = 82.80 °
Re ×2 at 0.5287 0.3079 0.0557; neighbours 1 Br at 2.54 Å, 4 Re at 2.63–2.68 Å, 4 Te at 2.70–2.73 Å
Re ×2 at 0.5786 0.5605 0.1122; neighbours 1 Br at 2.52 Å, 4 Re at 2.63–2.68 Å, 4 Te at 2.68–2.73 Å
Re ×2 at 0.8100 0.1085 0.4994; neighbours 1 Br at 2.52 Å, 4 Re at 2.65–2.71 Å, 4 Te at 2.66–2.72 Å
Re ×2 at 0.3063 0.5243 0.0703; neighbours 1 Br at 2.54 Å, 4 Re at 2.65–2.68 Å, 4 Te at 2.67–2.73 Å
Re ×2 at 0.0875 0.1720 0.4925; neighbours 1 Br at 2.52 Å, 4 Re at 2.64–2.68 Å, 4 Te at 2.69–2.75 Å
Re ×2 at 0.0139 0.0051 0.3561; neighbours 1 Br at 2.55 Å, 4 Re at 2.64–2.71 Å, 4 Te at 2.70–2.71 Å
Te ×2 at 0.2575 0.2623 0.0129; neighbours 3 Re at 2.70–2.72 Å
Te ×2 at 0.1297 0.7230 0.3621; neighbours 3 Re at 2.66–2.75 Å
Te ×2 at 0.3633 0.7829 0.1305; neighbours 3 Re at 2.68–2.73 Å
Te ×2 at 0.2677 0.0620 0.6334; neighbours 3 Re at 2.68–2.71 Å
Te ×2 at 0.0836 0.7066 0.6506; neighbours 3 Re at 2.69–2.71 Å
Te ×2 at 0.4034 0.3913 0.2410; neighbours 3 Re at 2.68–2.73 Å
Te ×2 at 0.2954 0.0698 0.3428; neighbours 3 Re at 2.70–2.73 Å
Te ×2 at 0.8064 0.3473 0.0956; neighbours 3 Re at 2.67–2.73 Å
Br ×2 at 0.0439 0.5653 0.1589; neighbours 1 Re at 2.54 Å
Br ×2 at 0.3263 0.3732 0.7295; neighbours 1 Re at 2.52 Å
Br ×2 at 0.2002 0.4061 0.4911; neighbours 1 Re at 2.52 Å
Br ×2 at 0.5912 0.0501 0.1302; neighbours 1 Re at 2.54 Å
Br ×2 at 0.0217 0.0060 0.1634; neighbours 1 Re at 2.55 Å
Br ×2 at 0.5581 0.2525 0.4915; neighbours 1 Re at 2.52 Å
Volume 277.1 Å³ per formula unit, formation energy -59 kcal/mol

### W2ReBr
Space group Imm2 (No. 44), 8 atoms in the conventional cell
Cell: a = 4.581 Å, b = 4.596 Å, c = 6.244 Å
Re ×2 at 0.0000 0.5000 0.7258; neighbours 4 Br at 2.53–3.08 Å, 4 W at 2.72–2.83 Å
W ×2 at 0.5000 0.5000 0.4898; neighbours 5 Br at 2.70–3.27 Å, 4 Re at 2.72–2.83 Å, 4 W at 2.74–2.82 Å
W ×2 at 0.5000 0.0000 0.7274; neighbours 4 Br at 2.53–3.08 Å, 4 W at 2.74–2.82 Å
Br ×2 at 0.5000 0.5000 0.0567; neighbours 9 W at 2.53–3.27 Å, 4 Re at 2.53–3.08 Å
Volume 65.7 Å³ per formula unit, formation energy 118 kcal/mol

### RhBr
Space group P6_3mc (No. 186), 4 atoms in the conventional cell
Cell: a = 3.463 Å, c = 7.850 Å
Rh ×2 at 0.3333 0.6667 0.3415; neighbours 4 Br at 2.42–2.50 Å
Br ×2 at 0.3333 0.6667 0.0335; neighbours 4 Rh at 2.42–2.50 Å
Volume 40.8 Å³ per formula unit, formation energy 24 kcal/mol

### RhBr3
Space group C2/m (No. 12), 16 atoms in the conventional cell
Cell: a = 6.249 Å, b = 10.822 Å, c = 6.303 Å, β = 108.45 °
Rh ×4 at 0.5000 0.6666 0.5000; neighbours 6 Br at 2.47 Å
Br ×4 at 0.7747 0.0000 0.2650; neighbours 2 Rh at 2.47 Å
Br ×8 at 0.7482 0.1743 0.7325; neighbours 2 Rh at 2.47 Å
Volume 101.1 Å³ per formula unit, formation energy -48 kcal/mol